# Crystal structures (calculated, from a machine-learned potential, ±0.05 eV per atom)

Rb2HgSbCl6
Space group Fm-3m (No. 225), 40 atoms in the conventional cell
Cell: a = 10.754 Å
Rb ×8 at 0.2500 0.2500 0.7500; neighbours 12 Cl at 3.80 Å
Hg ×4 at 0.5000 0.5000 0.5000; neighbours 6 Cl at 2.76 Å
Sb ×4 at 0.0000 0.0000 0.0000; neighbours 6 Cl at 2.62 Å
Cl ×24 at 0.2433 0.5000 0.5000; neighbours 1 Sb at 2.62 Å, 1 Hg at 2.76 Å, 4 Rb at 3.80 Å
Volume 310.9 Å³ per formula unit, formation energy -13.36 eV per formula unit

---

Mn15CrO32
Space group C2/m (No. 12), 96 atoms in the conventional cell
Cell: a = 11.344 Å, b = 11.341 Å, c = 9.818 Å, β = 125.25 °
Mn ×4 at 0.2497 0.0000 0.5001; neighbours 6 O at 1.90 Å
Mn ×2 at 0.0000 0.0000 0.5000; neighbours 6 O at 1.90 Å
Mn ×8 at 0.7501 0.8751 0.2500; neighbours 6 O at 1.90 Å
Mn ×8 at 0.2495 0.8748 0.2496; neighbours 6 O at 1.90 Å
Mn ×4 at 0.5000 0.7504 0.0000; neighbours 6 O at 1.90 Å
Mn ×4 at 0.2500 0.7500 0.0000; neighbours 6 O at 1.90 Å
Cr ×2 at 0.5000 0.0000 0.5000; neighbours 6 O at 1.91 Å
O ×8 at 0.3672 0.1116 0.4859; neighbours 2 Mn at 1.90 Å, 1 Cr at 1.91 Å
O ×8 at 0.8686 0.1117 0.4866; neighbours 3 Mn at 1.90 Å
O ×4 at 0.3669 0.0000 0.2624; neighbours 2 Mn at 1.90 Å, 1 Cr at 1.91 Å
O ×4 at 0.1451 0.0000 0.2634; neighbours 3 Mn at 1.90 Å
O ×4 at 0.8684 0.0000 0.2633; neighbours 3 Mn at 1.90 Å
O ×4 at 0.6453 0.0000 0.2634; neighbours 3 Mn at 1.90 Å
O ×8 at 0.6315 0.7504 0.2365; neighbours 3 Mn at 1.90 Å
O ×8 at 0.3548 0.2499 0.2366; neighbours 3 Mn at 1.90 Å
O ×8 at 0.6319 0.8618 0.0134; neighbours 3 Mn at 1.90 Å
O ×8 at 0.6313 0.3613 0.0130; neighbours 3 Mn at 1.90 Å
Volume 515.7 Å³ per formula unit, formation energy -84.35 eV per formula unit

---

NdEuGe4O12
Space group P1 (No. 1), 18 atoms in the conventional cell
Cell: a = 5.045 Å, b = 6.249 Å, c = 7.272 Å, α = 91.16 °, β = 91.09 °, γ = 91.38 °
Nd ×1 at 0.9998 0.1547 0.0025; neighbours 8 O at 2.33–2.61 Å
Eu ×1 at 0.5056 0.3587 0.5009; neighbours 8 O at 2.30–3.01 Å
Ge ×1 at 0.5545 0.8866 0.2375; neighbours 5 O at 1.72–2.07 Å
Ge ×1 at 0.5419 0.8868 0.7545; neighbours 5 O at 1.73–2.01 Å
Ge ×1 at 0.0508 0.6117 0.2389; neighbours 5 O at 1.74–2.04 Å
Ge ×1 at 0.0322 0.6051 0.7857; neighbours 4 O at 1.72–1.77 Å
O ×1 at 0.7211 0.6522 0.3121; neighbours 2 Ge at 1.78–1.79 Å, 1 Eu at 2.55 Å
O ×1 at 0.7134 0.6482 0.6888; neighbours 2 Ge at 1.77–1.80 Å, 1 Eu at 2.45 Å
O ×1 at 0.1804 0.3690 0.7255; neighbours 1 Ge at 1.72 Å, 1 Eu at 2.34 Å, 1 Nd at 2.61 Å
O ×1 at 0.1857 0.3609 0.2722; neighbours 1 Ge at 1.74 Å, 1 Eu at 2.30 Å, 1 Nd at 2.48 Å
O ×1 at 0.6925 0.1384 0.2794; neighbours 1 Ge at 1.72 Å, 1 Eu at 2.33 Å, 1 Nd at 2.57 Å
O ×1 at 0.6801 0.1391 0.7257; neighbours 1 Ge at 1.73 Å, 1 Eu at 2.33 Å, 1 Nd at 2.55 Å
O ×1 at 0.2007 0.8546 0.8149; neighbours 2 Ge at 1.76–1.79 Å, 1 Nd at 2.54 Å
O ×1 at 0.2123 0.8541 0.1730; neighbours 2 Ge at 1.78 Å, 1 Nd at 2.52 Å
O ×1 at 0.3904 0.8839 0.4961; neighbours 1 O at 1.47 Å, 2 Ge at 2.01–2.07 Å, 1 Eu at 3.01 Å
O ×1 at 0.6676 0.8879 0.9970; neighbours 2 Ge at 1.85 Å, 1 Nd at 2.33 Å
O ×1 at 0.2292 0.6838 0.4880; neighbours 1 O at 1.47 Å, 1 Ge at 2.04 Å, 1 Eu at 2.49 Å
O ×1 at 0.9417 0.5243 0.0075; neighbours 2 Ge at 1.77–1.83 Å, 1 Nd at 2.33 Å
Volume 229.1 Å³ per formula unit, formation energy -40.63 eV per formula unit

---

RhN5Cl3
Space group P-1 (No. 2), 36 atoms in the conventional cell
Cell: a = 6.141 Å, b = 7.834 Å, c = 14.118 Å, α = 96.17 °, β = 98.30 °, γ = 93.96 °
Rh ×2 at 0.9230 0.3465 0.5190; neighbours 4 N at 1.85–2.25 Å, 1 Rh at 2.66 Å, 1 Cl at 2.96 Å
Rh ×2 at 0.5237 0.3733 0.0457; neighbours 3 N at 1.85–2.01 Å, 1 Rh at 2.49 Å, 1 Cl at 2.54 Å
N ×2 at 0.2152 0.2998 0.5480; neighbours 1 Cl at 1.72 Å, 1 Rh at 1.85 Å
N ×2 at 0.2361 0.3459 0.0722; neighbours 1 Cl at 1.68 Å, 1 Rh at 1.86 Å
N ×2 at 0.3749 0.6794 0.4653; neighbours 1 Cl at 1.65 Å, 1 Rh at 1.87 Å
N ×2 at 0.1770 0.6456 0.9219; neighbours 1 Cl at 1.72 Å, 1 Rh at 1.85 Å
N ×2 at 0.9021 0.2520 0.3801; neighbours 2 Cl at 1.77 Å, 1 Rh at 2.00 Å
N ×2 at 0.5216 0.2294 0.9187; neighbours 2 Cl at 1.75–1.82 Å, 1 Rh at 2.01 Å
N ×2 at 0.7364 0.0016 0.7386; neighbours 1 N at 1.10 Å
N ×2 at 0.0859 0.6047 0.2458; neighbours 1 N at 1.10 Å
N ×2 at 0.9392 0.4054 0.6795; neighbours 1 N at 1.10 Å, 1 Rh at 2.25 Å
N ×2 at 0.1923 0.0305 0.1903; neighbours 1 N at 1.10 Å
Cl ×2 at 0.6125 0.7247 0.5371; neighbours 2 N at 1.65–1.72 Å
Cl ×2 at 0.0047 0.7185 0.0001; neighbours 2 N at 1.68–1.72 Å
Cl ×2 at 0.1618 0.9717 0.6183; neighbours 1 N at 1.77 Å, 1 Rh at 2.96 Å
Cl ×2 at 0.5667 0.6331 0.1732; neighbours 1 N at 1.82 Å, 1 Rh at 2.54 Å
Cl ×2 at 0.6764 0.3217 0.3055; neighbours 1 N at 1.77 Å
Cl ×2 at 0.3269 0.0501 0.8982; neighbours 1 N at 1.75 Å
Volume 166.4 Å³ per formula unit, formation energy 8.52 eV per formula unit

---

H18AsN3O7
Space group P2_1/c (No. 14), 116 atoms in the conventional cell
Cell: a = 6.764 Å, b = 6.320 Å, c = 22.528 Å, β = 94.01 °
As ×4 at 0.7033 0.3604 0.8433; neighbours 4 O at 1.68 Å
H ×4 at 0.7571 0.3912 0.6384; neighbours 1 N at 1.03 Å
H ×4 at 0.5231 0.4694 0.6543; neighbours 1 N at 1.04 Å
H ×4 at 0.2978 0.3887 0.7831; neighbours 1 N at 1.04 Å
H ×4 at 0.2170 0.4613 0.7134; neighbours 1 N at 1.04 Å
H ×4 at 0.6245 0.2208 0.0102; neighbours 1 N at 1.04 Å
H ×4 at 0.8596 0.1516 0.0298; neighbours 1 N at 1.03 Å
H ×4 at 0.3100 0.2929 0.9881; neighbours 1 O at 0.99 Å
H ×4 at 0.0965 0.4508 0.6158; neighbours 1 O at 0.98 Å
H ×4 at 0.3042 0.3574 0.8904; neighbours 1 O at 0.98 Å
H ×4 at 0.6933 0.3916 0.7089; neighbours 1 N at 1.04 Å
H ×4 at 0.5923 0.2123 0.6602; neighbours 1 N at 1.04 Å
H ×4 at 0.0498 0.3930 0.7636; neighbours 1 N at 1.04 Å
H ×4 at 0.1942 0.2063 0.7350; neighbours 1 N at 1.04 Å
H ×4 at 0.7996 0.2716 0.9625; neighbours 1 N at 1.04 Å
H ×4 at 0.7266 0.0204 0.9755; neighbours 1 N at 1.03 Å
H ×4 at 0.3182 0.3625 0.0549; neighbours 1 O at 0.98 Å
H ×4 at 0.0611 0.2093 0.6033; neighbours 1 O at 0.98 Å
H ×4 at 0.0829 0.3627 0.9093; neighbours 1 O at 0.98 Å
N ×4 at 0.6415 0.3682 0.6649; neighbours 4 H at 1.03–1.04 Å
N ×4 at 0.1892 0.3631 0.7488; neighbours 4 H at 1.04 Å
N ×4 at 0.7552 0.1665 0.9943; neighbours 4 H at 1.03 Å
O ×4 at 0.8064 0.4365 0.7808; neighbours 1 As at 1.68 Å
O ×4 at 0.8315 0.4634 0.9039; neighbours 1 As at 1.70 Å
O ×4 at 0.7081 0.0951 0.8498; neighbours 1 As at 1.68 Å
O ×4 at 0.4678 0.4482 0.8412; neighbours 1 As at 1.68 Å
O ×4 at 0.3749 0.2619 0.0277; neighbours 2 H at 0.98 Å
O ×4 at 0.9953 0.3482 0.6010; neighbours 2 H at 0.98 Å
O ×4 at 0.2122 0.2959 0.9176; neighbours 2 H at 0.98 Å
Volume 240.2 Å³ per formula unit, formation energy -25.35 eV per formula unit

---

Zn2NiWO6
Space group R3 (No. 146), 30 atoms in the conventional cell
Cell: a = 5.155 Å, c = 13.832 Å
Zn ×3 at 0.0000 0.0000 0.4232; neighbours 6 O at 1.98–2.31 Å
Zn ×3 at 0.3333 0.6667 0.3349; neighbours 3 O at 1.93 Å
Ni ×3 at 0.6667 0.3333 0.4673; neighbours 6 O at 2.05–2.07 Å
W ×3 at 0.3333 0.6667 0.5955; neighbours 6 O at 1.82–2.06 Å
O ×9 at 0.9496 0.6261 0.3654; neighbours 2 Zn at 1.93–1.98 Å, 1 Ni at 2.05 Å, 1 W at 2.06 Å
O ×9 at 0.0282 0.3437 0.5356; neighbours 1 W at 1.82 Å, 1 Ni at 2.07 Å, 1 Zn at 2.31 Å
Volume 106.1 Å³ per formula unit, formation energy -18.61 eV per formula unit

---

# Crystal structure (±0.03 eV per atom)

### Pb3P2O8
Space group C2 (No. 5), 26 atoms in the conventional cell
Cell: a = 9.030 Å, b = 5.964 Å, c = 7.349 Å, β = 114.24 °
P ×4 at 0.5962 0.5074 0.7972
Pb ×4 at 0.2275 0.4582 0.6375
Pb ×2 at 0.0000 0.5071 0.0000
O ×4 at 0.0143 0.8005 0.2866
O ×4 at 0.9793 0.2097 0.7587
O ×4 at 0.2902 0.5495 0.3088
O ×4 at 0.7042 0.4711 0.0191
Volume 180.4 Å³ per formula unit, formation energy -26.66 eV per formula unit